Relaxed crystal structures (computed, ±0.03 eV/atom)

### MgSm6Sb10O24
Space group I-43m (No. 217), 82 atoms in the conventional cell
Cell: a = 10.968 Å
Sm ×12; neighbours 8 O at 2.29–2.65 Å
Mg ×2
Sb ×8; neighbours 3 O at 2.00 Å
Sb ×12; neighbours 4 O at 1.95–2.21 Å
O ×24; neighbours 2 Sb at 2.00–2.21 Å, 2 Sm at 2.65 Å
O ×24; neighbours 1 Sb at 1.95 Å, 2 Sm at 2.29 Å
Volume 659.7 Å³ per formula unit, formation energy -2.319 eV/atom

### SrMgSb2O6
Space group C2 (No. 5), 20 atoms in the conventional cell
Cell: a = 5.287 Å, b = 10.629 Å, c = 5.317 Å, β = 90.27 °
Sr ×2; neighbours 6 O at 2.45–2.73 Å
Mg ×2; neighbours 6 O at 2.03–2.27 Å
Sb ×2; neighbours 4 O at 2.06–2.25 Å
Sb ×2; neighbours 6 O at 1.92–2.04 Å
O ×4; neighbours 1 Sb at 1.92 Å, 1 Mg at 2.03 Å, 1 Sr at 2.45 Å
O ×4; neighbours 2 Sb at 2.04–2.25 Å, 1 Mg at 2.04 Å, 1 Sr at 2.66 Å
O ×4; neighbours 2 Sb at 2.02–2.06 Å, 1 Mg at 2.27 Å, 1 Sr at 2.73 Å
Volume 149.4 Å³ per formula unit, formation energy -2.119 eV/atom